Relaxed crystal structures (computed, machine-learned potential, ±5 kJ/mol per atom)

ReSnGe
Space group F-43m (No. 216), 12 atoms in the conventional cell
Cell: a = 6.136 Å
Re ×4 at 0.0000 0.5000 0.5000; neighbours 4 Ge at 2.66 Å, 6 Sn at 3.07 Å
Sn ×4 at 0.5000 0.5000 0.5000; neighbours 4 Ge at 2.66 Å, 6 Re at 3.07 Å
Ge ×4 at 0.7500 0.7500 0.7500; neighbours 4 Sn at 2.66 Å, 4 Re at 2.66 Å
Volume 57.8 Å³ per formula unit, formation energy 287 kJ/mol
Same arrangement of atoms: LiZnP, MgAgSb, HfPtPb, MgYCu

---

Li4CaH4B10O20
Space group Pnc2 (No. 30), 78 atoms in the conventional cell
Cell: a = 8.248 Å, b = 8.761 Å, c = 9.280 Å
Li ×4 at 0.1760 0.4434 0.7945; neighbours 4 O at 1.91–2.06 Å
Li ×4 at 0.3259 0.9534 0.9835; neighbours 5 O at 1.93–2.49 Å
Ca ×2 at 0.0000 0.5000 0.1668; neighbours 8 O at 2.38–2.58 Å
B ×4 at 0.4296 0.2595 0.8874; neighbours 3 O at 1.36–1.37 Å
B ×4 at 0.0720 0.7484 0.9026; neighbours 3 O at 1.35–1.38 Å
B ×2 at 0.5000 0.5000 0.7611; neighbours 4 O at 1.45–1.49 Å
B ×4 at 0.3166 0.7235 0.7450; neighbours 4 O at 1.44–1.49 Å
B ×4 at 0.1820 0.2747 0.5460; neighbours 4 O at 1.43–1.52 Å
B ×2 at 0.0000 0.5000 0.5153; neighbours 4 O at 1.43–1.51 Å
H ×4 at 0.3209 0.1205 0.6573; neighbours 1 O at 0.96 Å
H ×4 at 0.3139 0.8549 0.5625; neighbours 1 O at 0.96 Å
O ×4 at 0.1009 0.4061 0.6031; neighbours 2 B at 1.43 Å, 2 Li at 1.91–2.49 Å
O ×4 at 0.3942 0.4076 0.8581; neighbours 2 B at 1.36–1.49 Å, 1 Li at 1.92 Å
O ×4 at 0.1789 0.6604 0.8299; neighbours 2 B at 1.35–1.49 Å, 1 Li at 1.93 Å
O ×4 at 0.3250 0.1742 0.9676; neighbours 2 B at 1.36–1.46 Å, 1 Li at 1.94 Å
O ×4 at 0.3992 0.5998 0.6743; neighbours 2 B at 1.44 Å, 1 Li at 1.93 Å
O ×4 at 0.0663 0.3194 0.9552; neighbours 2 B at 1.38–1.52 Å, 1 Li at 2.06 Å, 1 Ca at 2.58 Å
O ×4 at 0.4285 0.8079 0.8432; neighbours 2 B at 1.37–1.49 Å, 1 Li at 2.01 Å
O ×4 at 0.2205 0.1748 0.6686; neighbours 1 H at 0.96 Å, 1 B at 1.47 Å, 1 Ca at 2.38 Å
O ×4 at 0.2424 0.8312 0.6413; neighbours 1 H at 0.96 Å, 1 B at 1.48 Å, 1 Ca at 2.50 Å
O ×4 at 0.0981 0.9027 0.9134; neighbours 2 B at 1.37–1.51 Å, 1 Li at 2.04 Å, 1 Ca at 2.57 Å
Volume 335.3 Å³ per formula unit, formation energy -9586 kJ/mol

---

Bi3Te2S
Space group P-3m1 (No. 164), 12 atoms in the conventional cell
Cell: a = 4.304 Å, c = 23.365 Å
Bi ×2 at 0.0000 0.0000 0.8989; neighbours 3 S at 2.78 Å, 3 Te at 3.25 Å
Bi ×2 at 0.6667 0.3333 0.7229; neighbours 6 Te at 3.07–3.20 Å
Bi ×2 at 0.3333 0.6667 0.5371; neighbours 3 Bi at 3.03 Å, 3 Te at 3.56 Å
Te ×2 at 0.3333 0.6667 0.8095; neighbours 6 Bi at 3.20–3.25 Å
Te ×2 at 0.0000 0.0000 0.6460; neighbours 6 Bi at 3.07–3.56 Å
S ×2 at 0.6667 0.3333 0.9520; neighbours 3 Bi at 2.78 Å
Volume 187.4 Å³ per formula unit, formation energy -82 kJ/mol

---

MgAu2
Space group Cmcm (No. 63), 12 atoms in the conventional cell
Cell: a = 3.852 Å, b = 12.703 Å, c = 4.116 Å
Mg ×4 at 0.5000 0.9064 0.2500; neighbours 10 Au at 2.78–2.89 Å, 2 Mg at 3.14 Å
Au ×4 at 0.0000 0.7481 0.2500; neighbours 4 Mg at 2.78–2.84 Å, 8 Au at 2.82–3.04 Å
Au ×4 at 0.5000 0.5758 0.2500; neighbours 6 Au at 2.82–3.04 Å, 6 Mg at 2.83–2.89 Å
Volume 50.3 Å³ per formula unit, formation energy -122 kJ/mol